## Relaxed crystal structure (computed, ±0.05 eV/atom)

### LuAgGa
Space group C2/m (No. 12), 12 atoms in the conventional cell
Cell: a = 10.338 Å, b = 4.429 Å, c = 6.903 Å, β = 131.67 °
Lu ×4 at 0.5367 0.0000 0.2914; neighbours 6 Ag at 3.06–3.18 Å, 6 Ga at 3.07–3.23 Å, 6 Lu at 3.43–4.43 Å
Ga ×4 at 0.8401 0.0000 0.8805; neighbours 1 Ga at 2.53 Å, 3 Ag at 2.57–2.84 Å, 6 Lu at 3.07–3.23 Å
Ag ×4 at 0.6724 0.5000 0.7205; neighbours 3 Ga at 2.57–2.84 Å, 1 Ag at 2.75 Å, 6 Lu at 3.06–3.18 Å
Volume 59.0 Å³ per formula unit, formation energy -0.482 eV/atom